## Crystal structure (computed, from a machine-learned potential, ±0.03 eV/atom)

Na8Ca2Y2Si3S3O24
Space group P1 (No. 1), 126 atoms in the conventional cell
Cell: a = 9.189 Å, b = 9.189 Å, c = 22.051 Å, α = 89.37 °, β = 88.56 °, γ = 60.39 °
Na: neighbours 5 to 8 O at 2.15–3.03 Å
Ca: neighbours 6 to 8 O at 2.19–3.08 Å
Y: neighbours 6 to 8 O at 2.11–3.12 Å
Si: neighbours 4 O at 1.60–1.66 Å
S: neighbours 4 O at 1.46–1.49 Å
O: neighbours 0 to 1 Si at 1.60–1.66 Å, 1 to 4 Na at 2.15–3.03 Å, 0 to 1 Ca at 2.19–3.08 Å, 0 to 1 Y at 2.11–3.12 Å, 0 to 1 S at 1.46–1.49 Å
Volume 539.4 Å³ per formula unit, formation energy -2.649 eV/atom